Crystal structures (computed, machine-learned potential, ±0.05 eV per atom)

### VBi2
Space group C2/m (No. 12), 12 atoms in the conventional cell
Cell: a = 10.544 Å, b = 3.795 Å, c = 8.283 Å, β = 121.46 °
V ×4 at 0.1409 0.0000 0.1776; neighbours 8 Bi at 2.86–3.11 Å, 3 V at 2.89–3.79 Å
Bi ×4 at 0.4076 0.0000 0.1161; neighbours 5 V at 2.91–3.11 Å, 5 Bi at 3.38–3.69 Å
Bi ×4 at 0.3412 0.5000 0.4495; neighbours 3 V at 2.86–2.99 Å, 5 Bi at 3.00–3.69 Å
Volume 70.7 Å³ per formula unit, formation energy 0.42 eV per formula unit

### La12SnSi4S28
Space group P1 (No. 1), 45 atoms in the conventional cell
Cell: a = 10.307 Å, b = 11.491 Å, c = 11.793 Å, α = 60.87 °, β = 64.09 °, γ = 89.99 °
La ×1 at 0.3675 0.9456 0.8725; neighbours 8 S at 2.84–3.06 Å
La ×1 at 0.3469 0.4281 0.8838; neighbours 8 S at 2.84–3.26 Å
La ×1 at 0.7721 0.1960 0.3463; neighbours 8 S at 2.83–3.28 Å
La ×1 at 0.7567 0.6983 0.3696; neighbours 8 S at 2.87–3.05 Å
La ×1 at 0.8789 0.0066 0.7534; neighbours 8 S at 2.87–3.04 Å
La ×1 at 0.8795 0.4830 0.7742; neighbours 8 S at 2.82–3.25 Å
La ×1 at 0.6558 0.0727 0.1159; neighbours 8 S at 2.83–3.16 Å
La ×1 at 0.6310 0.5523 0.1301; neighbours 8 S at 2.89–3.16 Å
La ×1 at 0.2384 0.8008 0.6300; neighbours 8 S at 2.87–3.16 Å
La ×1 at 0.2299 0.3050 0.6551; neighbours 8 S at 2.81–3.13 Å
La ×1 at 0.1173 0.0155 0.2288; neighbours 8 S at 2.82–3.17 Å
La ×1 at 0.1292 0.4988 0.2384; neighbours 8 S at 2.89–3.14 Å
Si ×1 at 0.3333 0.6670 0.3317; neighbours 4 S at 2.09–2.14 Å
Si ×1 at 0.3338 0.1626 0.3342; neighbours 4 S at 2.10–2.14 Å
Si ×1 at 0.6646 0.2541 0.6632; neighbours 4 S at 2.09–2.14 Å
Si ×1 at 0.6676 0.7485 0.6716; neighbours 4 S at 2.09–2.14 Å
Sn ×1 at 0.9991 0.7582 0.9996; neighbours 6 S at 2.55–2.57 Å
S ×1 at 0.3276 0.3394 0.3463; neighbours 1 Si at 2.10 Å, 3 La at 3.03–3.13 Å
S ×1 at 0.3392 0.8544 0.3200; neighbours 1 Si at 2.09 Å, 3 La at 3.05–3.17 Å
S ×1 at 0.6643 0.4328 0.6688; neighbours 1 Si at 2.09 Å, 3 La at 3.04–3.15 Å
S ×1 at 0.6688 0.9336 0.6658; neighbours 1 Si at 2.09 Å, 3 La at 3.04–3.14 Å
S ×1 at 0.2630 0.1717 0.9125; neighbours 4 La at 2.82–2.98 Å
S ×1 at 0.2390 0.6830 0.9155; neighbours 1 Sn at 2.56 Å, 4 La at 2.94–3.26 Å
S ×1 at 0.8436 0.5218 0.2399; neighbours 1 Sn at 2.55 Å, 4 La at 2.94–3.28 Å
S ×1 at 0.8246 0.9950 0.2642; neighbours 4 La at 2.83–2.96 Å
S ×1 at 0.9150 0.2170 0.8240; neighbours 4 La at 2.81–2.98 Å
S ×1 at 0.9145 0.7190 0.8434; neighbours 1 Sn at 2.56 Å, 4 La at 2.95–3.25 Å
S ×1 at 0.7581 0.8340 0.0787; neighbours 1 Sn at 2.56 Å, 4 La at 2.94–3.16 Å
S ×1 at 0.7400 0.3366 0.0892; neighbours 4 La at 2.82–2.98 Å
S ×1 at 0.1716 0.5105 0.7411; neighbours 4 La at 2.85–2.96 Å
S ×1 at 0.1625 0.9941 0.7569; neighbours 1 Sn at 2.57 Å, 4 La at 2.90–3.16 Å
S ×1 at 0.0797 0.7924 0.1617; neighbours 1 Sn at 2.57 Å, 4 La at 2.92–3.14 Å
S ×1 at 0.0882 0.2944 0.1728; neighbours 4 La at 2.83–2.98 Å
S ×1 at 0.5282 0.2224 0.5816; neighbours 1 Si at 2.14 Å, 3 La at 2.97–3.09 Å
S ×1 at 0.5183 0.7127 0.6043; neighbours 1 Si at 2.13 Å, 3 La at 2.87–3.02 Å
S ×1 at 0.8808 0.2575 0.5154; neighbours 1 Si at 2.13 Å, 3 La at 2.87–3.01 Å
S ×1 at 0.8861 0.7467 0.5328; neighbours 1 Si at 2.14 Å, 3 La at 2.95–3.14 Å
S ×1 at 0.5961 0.0747 0.8805; neighbours 1 Si at 2.14 Å, 3 La at 2.84–3.09 Å
S ×1 at 0.5877 0.5685 0.8887; neighbours 1 Si at 2.12 Å, 3 La at 2.99–3.09 Å
S ×1 at 0.4763 0.5598 0.4068; neighbours 1 Si at 2.13 Å, 3 La at 2.96–3.05 Å
S ×1 at 0.4745 0.0542 0.4115; neighbours 1 Si at 2.13 Å, 3 La at 2.87–3.06 Å
S ×1 at 0.1159 0.5273 0.4729; neighbours 1 Si at 2.12 Å, 3 La at 2.89–3.08 Å
S ×1 at 0.1153 0.0212 0.4763; neighbours 1 Si at 2.14 Å, 3 La at 2.94–3.03 Å
S ×1 at 0.4093 0.7045 0.1134; neighbours 1 Si at 2.14 Å, 3 La at 2.89–3.06 Å
S ×1 at 0.4101 0.2028 0.1167; neighbours 1 Si at 2.12 Å, 3 La at 2.94–3.05 Å
Volume 1056.4 Å³ per formula unit, formation energy -88.43 eV per formula unit

### Na14Al4Zr4Si9S3O48
Space group P1 (No. 1), 246 atoms in the conventional cell
Cell: a = 8.877 Å, b = 15.399 Å, c = 21.673 Å, α = 90.70 °, β = 90.08 °, γ = 90.08 °
Na: neighbours 5 to 8 O at 2.27–3.04 Å
Zr: neighbours 6 O at 1.94–2.34 Å
Al: neighbours 5 to 6 O at 1.74–2.26 Å
Si: neighbours 4 O at 1.60–1.67 Å
S: neighbours 4 O at 1.44–1.51 Å
O: neighbours 0 to 1 Si at 1.60–1.67 Å, 0 to 1 Al at 1.74–2.26 Å, 0 to 3 Na at 2.27–3.04 Å, 0 to 1 S at 1.44–1.51 Å, 0 to 1 Zr at 1.94–2.34 Å
Volume 987.5 Å³ per formula unit, formation energy -231.18 eV per formula unit

### Sc2ReB6
Space group Pbam (No. 55), 36 atoms in the conventional cell
Cell: a = 8.887 Å, b = 11.139 Å, c = 3.498 Å
Sc ×4 at 0.3220 0.9134 0.5000; neighbours 14 B at 2.63–2.74 Å, 3 Re at 2.99–3.07 Å, 6 Sc at 3.35–3.71 Å
Sc ×4 at 0.9436 0.8713 0.5000; neighbours 12 B at 2.48–2.51 Å, 2 Re at 2.76 Å, 6 Sc at 3.04–3.50 Å
Re ×4 at 0.6396 0.8203 0.5000; neighbours 10 B at 2.29–2.33 Å, 5 Sc at 2.76–3.07 Å, 2 Re at 3.50 Å
B ×4 at 0.5533 0.9352 0.0000; neighbours 3 B at 1.73–1.78 Å, 2 Re at 2.30 Å, 4 Sc at 2.67–2.71 Å
B ×4 at 0.7533 0.9213 0.0000; neighbours 3 B at 1.77–1.79 Å, 2 Re at 2.31 Å, 4 Sc at 2.50–2.63 Å
B ×4 at 0.7949 0.7636 0.0000; neighbours 3 B at 1.73–1.79 Å, 2 Re at 2.32 Å, 4 Sc at 2.50–2.65 Å
B ×4 at 0.6296 0.6824 0.0000; neighbours 3 B at 1.73–1.78 Å, 2 Re at 2.33 Å, 4 Sc at 2.48–2.67 Å
B ×4 at 0.9791 0.7121 0.0000; neighbours 3 B at 1.73–1.78 Å, 2 Re at 2.29 Å, 4 Sc at 2.51–2.64 Å
B ×4 at 0.5975 0.5270 0.0000; neighbours 3 B at 1.75–1.83 Å, 6 Sc at 2.49–2.74 Å
Volume 86.6 Å³ per formula unit, formation energy -6.78 eV per formula unit

### RbAuC2N2S2
Space group C2/c (No. 15), 64 atoms in the conventional cell
Cell: a = 12.934 Å, b = 6.190 Å, c = 17.570 Å, β = 108.83 °
Rb ×8 at 0.3215 0.5132 0.9385; neighbours 5 N at 2.96–3.38 Å, 5 S at 3.58–3.84 Å
Au ×4 at 0.5000 0.1674 0.7500; neighbours 2 S at 2.31 Å
Au ×4 at 0.5000 0.6720 0.7500; neighbours 2 S at 2.30 Å
C ×8 at 0.4804 0.0633 0.0862; neighbours 1 N at 1.17 Å, 1 S at 1.67 Å
C ×8 at 0.2300 0.0560 0.8566; neighbours 1 N at 1.17 Å, 1 S at 1.67 Å
S ×8 at 0.4778 0.1940 0.6146; neighbours 1 C at 1.67 Å, 1 Au at 2.31 Å, 3 Rb at 3.59–3.84 Å
S ×8 at 0.8155 0.8154 0.2315; neighbours 1 C at 1.67 Å, 1 Au at 2.30 Å, 2 Rb at 3.58–3.76 Å
N ×8 at 0.4801 0.2412 0.0638; neighbours 1 C at 1.17 Å, 2 Rb at 2.99 Å
N ×8 at 0.7347 0.0217 0.0795; neighbours 1 C at 1.17 Å, 3 Rb at 2.96–3.38 Å
Volume 166.4 Å³ per formula unit, formation energy -0.75 eV per formula unit

### CsUSe2O8
Space group P2_1/c (No. 14), 48 atoms in the conventional cell
Cell: a = 8.489 Å, b = 10.120 Å, c = 12.594 Å, β = 127.09 °
Cs ×4 at 0.6502 0.5761 0.2910; neighbours 12 O at 3.12–4.03 Å
U ×4 at 0.1869 0.7928 0.8659; neighbours 7 O at 1.79–2.48 Å
Se ×4 at 0.1409 0.4684 0.9918; neighbours 3 O at 1.61–1.64 Å, 1 Se at 2.60 Å
Se ×4 at 0.2938 0.1273 0.8928; neighbours 3 O at 1.68–1.71 Å
O ×4 at 0.2596 0.6930 0.7852; neighbours 1 U at 1.79 Å, 2 Cs at 3.13–4.02 Å
O ×4 at 0.1090 0.8981 0.9411; neighbours 1 U at 1.80 Å, 2 Cs at 3.15–3.24 Å
O ×4 at 0.8854 0.6899 0.7586; neighbours 1 Se at 1.69 Å, 1 U at 2.30 Å, 1 Cs at 3.28 Å
O ×4 at 0.2409 0.6140 0.0146; neighbours 1 Se at 1.64 Å, 1 U at 2.44 Å, 1 Cs at 3.12 Å
O ×4 at 0.3335 0.9762 0.8520; neighbours 1 Se at 1.71 Å, 1 U at 2.30 Å, 1 Cs at 3.25 Å
O ×4 at 0.9437 0.9088 0.6535; neighbours 1 Se at 1.63 Å, 1 U at 2.48 Å, 1 Cs at 3.80 Å
O ×4 at 0.5071 0.7884 0.0680; neighbours 1 Se at 1.68 Å, 1 U at 2.35 Å, 2 Cs at 3.14–4.03 Å
O ×4 at 0.2938 0.3684 0.1092; neighbours 1 Se at 1.61 Å, 2 Cs at 3.14–3.23 Å
Volume 215.8 Å³ per formula unit, formation energy -22.19 eV per formula unit

### V2CAs
Space group P6_3/mmc (No. 194), 8 atoms in the conventional cell
Cell: a = 3.098 Å, c = 11.349 Å
V ×4 at 0.6667 0.3333 0.5920; neighbours 3 C at 2.07 Å, 3 As at 2.53 Å, 10 V at 2.75–3.59 Å
As ×2 at 0.6667 0.3333 0.2500; neighbours 6 V at 2.53 Å
C ×2 at 0.0000 0.0000 0.5000; neighbours 6 V at 2.07 Å
Volume 47.2 Å³ per formula unit, formation energy -2.36 eV per formula unit
Same arrangement of atoms: Nb2GeC, Nb2CAs

### CeH3
Space group Fm-3m (No. 225), 16 atoms in the conventional cell
Cell: a = 5.424 Å
Ce ×4 at 0.5000 0.0000 0.5000; neighbours 14 H at 2.35–2.71 Å
H ×4 at 0.5000 0.0000 0.0000; neighbours 6 Ce at 2.71 Å
H ×8 at 0.2500 0.7500 0.2500; neighbours 4 Ce at 2.35 Å
Volume 39.9 Å³ per formula unit, formation energy -2.42 eV per formula unit
Same arrangement of atoms: AcH3, CaH3